Crystal structures (computed, machine-learned potential, ±0.05 eV per atom)

### ErLuZn2
Space group Fm-3m (No. 225), 16 atoms in the conventional cell
Cell: a = 6.984 Å
Er ×4 at 0.0000 0.5000 0.5000; neighbours 8 Zn at 3.02 Å, 6 Lu at 3.49 Å
Lu ×4 at 0.0000 0.5000 0.0000; neighbours 8 Zn at 3.02 Å, 6 Er at 3.49 Å
Zn ×8 at 0.2500 0.7500 0.2500; neighbours 4 Lu at 3.02 Å, 4 Er at 3.02 Å
Volume 85.2 Å³ per formula unit, formation energy −1.43 eV per formula unit
Same arrangement of atoms: YbGdAg2, PmHoZn2, DyTmCd2, CaYHg2

### Mg3Er
Space group P6_3/mmc (No. 194), 8 atoms in the conventional cell
Cell: a = 6.601 Å, c = 5.164 Å
Er ×2 at 0.3333 0.6667 0.7500; neighbours 12 Mg at 3.23–3.30 Å, 6 Er at 4.60 Å
Mg ×6 at 0.3273 0.1637 0.7500; neighbours 8 Mg at 3.19–3.36 Å, 4 Er at 3.23–3.30 Å
Volume 97.4 Å³ per formula unit, formation energy −0.29 eV per formula unit
Same arrangement of atoms: Lu3Th, VRh3, AcCe3, MnCo3

### Mg5Er
Space group Cmmm (No. 65), 12 atoms in the conventional cell
Cell: a = 4.526 Å, b = 13.419 Å, c = 4.744 Å
Er ×2 at 0.0000 0.0000 0.0000; neighbours 12 Mg at 3.25–3.28 Å, 2 Er at 4.53 Å
Mg ×4 at 0.0000 0.1661 0.5000; neighbours 10 Mg at 3.18–3.28 Å, 2 Er at 3.26 Å
Mg ×2 at 0.5000 0.0000 0.5000; neighbours 8 Mg at 3.18–3.33 Å, 4 Er at 3.28 Å
Mg ×4 at 0.5000 0.1741 0.0000; neighbours 10 Mg at 3.04–3.33 Å, 2 Er at 3.25 Å
Volume 144.1 Å³ per formula unit, formation energy −0.23 eV per formula unit

### MgEr5
Space group R32 (No. 155), 18 atoms in the conventional cell
Cell: a = 6.000 Å, c = 16.639 Å
Er ×9 at 0.9947 0.6667 0.1667; neighbours 2 Mg at 3.41 Å, 10 Er at 3.42–3.52 Å
Er ×6 at 0.3333 0.6667 0.0007; neighbours 9 Er at 3.42–3.46 Å, 3 Mg at 3.46 Å
Mg ×3 at 0.0000 0.0000 0.0000; neighbours 12 Er at 3.41–3.46 Å
Volume 172.9 Å³ per formula unit, formation energy 0.10 eV per formula unit
Same arrangement of atoms: MgCu5, MgNi5, MgDy5, MgHo5

### Mg3Er
Space group Fm-3m (No. 225), 16 atoms in the conventional cell
Cell: a = 7.251 Å
Er ×4 at 0.0000 0.0000 0.0000; neighbours 14 Mg at 3.14–3.63 Å
Mg ×8 at 0.7500 0.7500 0.2500; neighbours 4 Er at 3.14 Å, 4 Mg at 3.14 Å
Mg ×4 at 0.0000 0.5000 0.0000; neighbours 8 Mg at 3.14 Å, 6 Er at 3.63 Å
Volume 95.3 Å³ per formula unit, formation energy −0.27 eV per formula unit
Same arrangement of atoms: PuAu3, Mg3Yb, KHg3, Na3Ca

### MgEr
Space group Pm-3m (No. 221), 2 atoms in the conventional cell
Cell: a = 3.740 Å
Er ×1 at 0.0000 0.0000 0.0000; neighbours 8 Mg at 3.24 Å, 6 Er at 3.74 Å
Mg ×1 at 0.5000 0.5000 0.5000; neighbours 8 Er at 3.24 Å
Volume 52.3 Å³ per formula unit, formation energy −0.19 eV per formula unit
Same arrangement of atoms: DyHg, EuZn, CaTl, SmZn